Relaxed crystal structures (computed, ±1.2 kcal/mol per atom)

### Li3Fe4O3F9
Space group P1 (No. 1), 19 atoms in the conventional cell
Cell: a = 5.784 Å, b = 5.879 Å, c = 5.933 Å, α = 98.44 °, β = 98.74 °, γ = 98.16 °
Li ×1 at 0.6948 0.4253 0.8757
Li ×1 at 0.8455 0.6496 0.3769
Li ×1 at 0.6073 0.1516 0.3362
Fe ×1 at 0.3975 0.8351 0.6441
Fe ×1 at 0.1439 0.3600 0.6124
Fe ×1 at 0.2979 0.5714 0.1135
Fe ×1 at 0.0004 0.0121 0.0044
O ×1 at 0.2046 0.5836 0.4044
O ×1 at 0.3985 0.5959 0.8183
O ×1 at 0.0990 0.3019 0.9300
F ×1 at 0.0739 0.8813 0.7051
F ×1 at 0.3079 0.9292 0.1318
F ×1 at 0.6263 0.8422 0.4412
F ×1 at 0.3836 0.1611 0.5719
F ×1 at 0.8985 0.6967 0.0554
F ×1 at 0.5681 0.4123 0.1806
F ×1 at 0.8215 0.4268 0.5951
F ×1 at 0.6698 0.0309 0.8855
F ×1 at 0.9610 0.1331 0.3176
Volume 194.5 Å³ per formula unit, formation energy -1095 kcal/mol

### LiSrP
Space group P-6m2 (No. 187), 3 atoms in the conventional cell
Cell: a = 4.256 Å, c = 4.213 Å
Sr ×1 at 0.6667 0.3333 0.5000
Li ×1 at 0.0000 0.0000 0.0000
P ×1 at 0.3333 0.6667 0.0000
Volume 66.1 Å³ per formula unit, formation energy -72 kcal/mol

### Na6LaTa3Si6O24
Space group P1 (No. 1), 120 atoms in the conventional cell
Cell: a = 9.033 Å, b = 9.055 Å, c = 21.981 Å, α = 89.76 °, β = 89.95 °, γ = 60.13 °
Na: neighbours 6 to 8 O at 2.20–3.04 Å
La: neighbours 6 to 9 O at 2.25–3.38 Å
Ta: neighbours 6 O at 1.87–2.07 Å
Si: neighbours 4 O at 1.58–1.68 Å
O: neighbours 1 Si at 1.58–1.68 Å, 0 to 1 La at 2.25–3.38 Å, 0 to 3 Na at 2.20–3.04 Å, 0 to 1 Ta at 1.87–2.07 Å
Volume 519.6 Å³ per formula unit, formation energy -2737 kcal/mol

Relaxed crystal structures (±5 kJ/mol per atom)

Np2Se3
Space group I-42d (No. 122), 80 atoms in the conventional cell
Cell: a = 8.733 Å, c = 26.262 Å
Np ×16; neighbours 8 Se at 2.91–3.20 Å
Np ×8; neighbours 8 Se at 2.92–3.10 Å
Np ×8; neighbours 8 Se at 2.94–3.15 Å
Se ×16; neighbours 5 Np at 2.91–3.10 Å
Se ×16; neighbours 6 Np at 2.95–3.20 Å
Se ×16; neighbours 5 Np at 2.91–3.10 Å
Volume 125.2 Å³ per formula unit, formation energy −869 kJ/mol
Same arrangement of atoms: Tb2S3, La2Se3, Pr2Se3, Er2S3

---

Sm5Co2
Space group C2/c (No. 15), 28 atoms in the conventional cell
Cell: a = 16.102 Å, b = 6.350 Å, c = 7.025 Å, β = 96.37 °
Sm ×8; neighbours 3 Co at 2.76–3.13 Å, 12 Sm at 3.45–4.91 Å
Sm ×4; neighbours 4 Co at 2.87–2.91 Å, 10 Sm at 3.45–3.83 Å
Sm ×8; neighbours 4 Co at 2.68–3.98 Å, 12 Sm at 3.47–4.03 Å
Co ×8; neighbours 9 Sm at 2.68–3.98 Å
Volume 178.5 Å³ per formula unit, formation energy −82 kJ/mol

---

Mg7Si4
Space group P1 (No. 1), 22 atoms in the conventional cell
Cell: a = 5.445 Å, b = 6.177 Å, c = 13.123 Å, α = 87.48 °, β = 80.54 °, γ = 89.48 °
Mg ×1; neighbours 3 Si at 2.81–3.02 Å, 8 Mg at 3.04–3.50 Å
Mg ×1; neighbours 5 Si at 2.75–3.03 Å, 7 Mg at 3.12–3.44 Å
Mg ×1; neighbours 4 Si at 2.65–2.96 Å, 6 Mg at 2.81–3.33 Å
Mg ×1; neighbours 4 Si at 2.78–2.89 Å, 6 Mg at 3.05–3.41 Å
Mg ×1; neighbours 2 Si at 2.79–2.95 Å, 8 Mg at 3.03–3.51 Å
Mg ×1; neighbours 3 Si at 2.74–2.95 Å, 8 Mg at 2.81–3.41 Å
Mg ×1; neighbours 4 Si at 2.68–2.90 Å, 7 Mg at 3.03–3.51 Å
Mg ×1; neighbours 3 Si at 2.76–3.02 Å, 7 Mg at 3.05–3.36 Å
Mg ×1; neighbours 4 Si at 2.73–2.93 Å, 8 Mg at 3.15–3.50 Å
Mg ×1; neighbours 4 Si at 2.71–2.78 Å, 9 Mg at 3.03–3.51 Å
Mg ×1; neighbours 3 Si at 2.86–2.96 Å, 8 Mg at 3.04–3.41 Å
Mg ×1; neighbours 6 Si at 2.76–3.14 Å, 6 Mg at 3.03–3.51 Å
Mg ×1; neighbours 3 Si at 2.74–2.89 Å, 9 Mg at 2.98–3.36 Å
Mg ×1; neighbours 3 Si at 2.79–3.05 Å, 9 Mg at 3.00–3.41 Å
Si ×1; neighbours 2 Si at 2.39–2.43 Å, 6 Mg at 2.73–2.96 Å
Si ×1; neighbours 2 Si at 2.43–2.54 Å, 7 Mg at 2.72–3.03 Å
Si ×1; neighbours 1 Si at 2.43 Å, 7 Mg at 2.65–2.85 Å
Si ×1; neighbours 2 Si at 2.41–2.43 Å, 6 Mg at 2.68–3.14 Å
Si ×1; neighbours 2 Si at 2.39–2.43 Å, 5 Mg at 2.71–2.95 Å
Si ×1; neighbours 2 Si at 2.42–2.54 Å, 7 Mg at 2.77–3.02 Å
Si ×1; neighbours 1 Si at 2.42 Å, 6 Mg at 2.74–3.05 Å
Si ×1; neighbours 2 Si at 2.41–2.43 Å, 7 Mg at 2.75–3.14 Å
Volume 217.5 Å³ per formula unit, formation energy 43 kJ/mol

---

NdNb3O9
Space group C2 (No. 5), 104 atoms in the conventional cell
Cell: a = 17.262 Å, b = 7.829 Å, c = 11.010 Å, β = 108.75 °
Nd ×2; neighbours 12 O at 2.42–3.16 Å
Nd ×4; neighbours 12 O at 2.39–3.25 Å
Nd ×2; neighbours 12 O at 2.43–3.07 Å
Nb ×4; neighbours 6 O at 1.84–2.13 Å
Nb ×4; neighbours 6 O at 1.84–2.10 Å
Nb ×4; neighbours 6 O at 1.86–2.09 Å
Nb ×4; neighbours 6 O at 1.82–2.18 Å
Nb ×4; neighbours 6 O at 1.84–2.11 Å
Nb ×4; neighbours 6 O at 1.83–2.15 Å
O ×4; neighbours 2 Nb at 1.84–1.99 Å
O ×4; neighbours 2 Nb at 2.08–2.13 Å, 3 Nd at 2.42–3.25 Å
O ×4; neighbours 2 Nb at 1.88–2.08 Å, 1 Nd at 2.51 Å
O ×4; neighbours 2 Nb at 1.93–2.07 Å, 2 Nd at 2.39–3.14 Å
O ×4; neighbours 2 Nb at 1.84–2.10 Å, 1 Nd at 2.60 Å
O ×4; neighbours 2 Nb at 1.90 Å
O ×4; neighbours 2 Nb at 1.90–2.06 Å, 1 Nd at 2.51 Å
O ×4; neighbours 2 Nb at 1.92–1.99 Å, 1 Nd at 2.54 Å
O ×4; neighbours 2 Nb at 1.99–2.09 Å, 2 Nd at 2.45–2.54 Å
O ×4; neighbours 2 Nb at 1.84–2.11 Å, 1 Nd at 2.57 Å
O ×4; neighbours 2 Nb at 1.86–2.11 Å, 2 Nd at 2.71–3.16 Å
O ×4; neighbours 2 Nb at 1.94–2.18 Å, 3 Nd at 2.50–3.07 Å
O ×4; neighbours 2 Nb at 1.82–2.01 Å
O ×4; neighbours 2 Nb at 1.96–2.15 Å, 2 Nd at 2.45–2.47 Å
O ×4; neighbours 2 Nb at 2.00–2.08 Å, 2 Nd at 2.48–2.55 Å
O ×4; neighbours 2 Nb at 1.93–1.98 Å, 1 Nd at 2.51 Å
O ×4; neighbours 2 Nb at 1.83–2.09 Å, 1 Nd at 2.81 Å
O ×4; neighbours 2 Nb at 1.89–1.97 Å, 1 Nd at 2.81 Å
Volume 176.1 Å³ per formula unit, formation energy −3846 kJ/mol

---

BaSr3Co4O12
Space group Pm (No. 6), 20 atoms in the conventional cell
Cell: a = 4.748 Å, b = 5.459 Å, c = 9.365 Å, β = 91.35 °
Ba ×1; neighbours 12 O at 2.68–3.22 Å
Sr ×1; neighbours 12 O at 2.55–3.26 Å
Sr ×1; neighbours 12 O at 2.65–3.21 Å
Sr ×1; neighbours 12 O at 2.53–3.25 Å
Co ×1; neighbours 6 O at 1.86 Å, 2 Co at 2.37–2.38 Å
Co ×1; neighbours 6 O at 1.86–1.88 Å, 2 Co at 2.36–2.39 Å
Co ×1; neighbours 6 O at 1.85–1.89 Å, 2 Co at 2.37–2.38 Å
Co ×1; neighbours 6 O at 1.86–1.88 Å, 2 Co at 2.36–2.39 Å
O ×1; neighbours 2 Co at 1.87 Å, 2 Ba at 2.68–3.22 Å, 2 Sr at 2.75 Å
O ×1; neighbours 2 Co at 1.85–1.87 Å, 4 Sr at 2.55–3.26 Å
O ×1; neighbours 2 Co at 1.86–1.89 Å, 2 Sr at 2.71–3.17 Å, 2 Ba at 2.75 Å
O ×1; neighbours 2 Co at 1.86–1.87 Å, 4 Sr at 2.53–3.25 Å
O ×2; neighbours 2 Co at 1.87 Å, 2 Sr at 2.73–2.76 Å, 2 Ba at 2.73–3.13 Å
O ×2; neighbours 2 Co at 1.86–1.88 Å, 4 Sr at 2.59–3.24 Å
O ×2; neighbours 2 Co at 1.86–1.88 Å, 3 Sr at 2.65–3.21 Å, 1 Ba at 2.80 Å
O ×2; neighbours 2 Co at 1.86–1.88 Å, 3 Sr at 2.60–3.24 Å, 1 Ba at 2.78 Å
Volume 242.7 Å³ per formula unit, formation energy −3857 kJ/mol

---

TeN2S3
Space group P1 (No. 1), 24 atoms in the conventional cell
Cell: a = 5.572 Å, b = 7.438 Å, c = 12.834 Å, α = 99.54 °, β = 91.71 °, γ = 95.67 °
Te ×1; neighbours 2 N at 2.23–2.30 Å, 1 S at 2.51 Å
Te ×1; neighbours 2 N at 2.07–2.18 Å, 2 S at 2.67–2.69 Å
Te ×1; neighbours 2 N at 2.08–2.18 Å, 2 S at 2.67–2.72 Å
Te ×1; neighbours 1 N at 2.03 Å, 1 S at 2.46 Å
S ×1; neighbours 2 N at 1.55–1.58 Å, 1 Te at 2.67 Å
S ×1; neighbours 2 N at 1.51–1.67 Å
S ×1; neighbours 2 N at 1.51–1.59 Å
S ×1; neighbours 2 N at 1.56–1.58 Å, 1 Te at 2.67 Å
S ×1; neighbours 1 S at 2.02 Å, 1 Te at 2.69 Å
S ×1; neighbours 1 N at 1.64 Å, 2 S at 2.01–2.23 Å
S ×1; neighbours 1 S at 2.00 Å, 1 Te at 2.46 Å
S ×1; neighbours 2 S at 2.00–2.19 Å
S ×1; neighbours 1 N at 1.66 Å, 2 S at 2.02–2.19 Å
S ×1; neighbours 1 S at 2.01 Å, 1 Te at 2.72 Å
S ×1; neighbours 2 S at 2.00–2.23 Å
S ×1; neighbours 1 S at 2.00 Å, 1 Te at 2.51 Å
N ×1; neighbours 2 S at 1.66–1.67 Å, 1 Te at 2.30 Å
N ×1; neighbours 1 S at 1.55 Å, 1 Te at 2.18 Å
N ×1; neighbours 1 S at 1.58 Å, 1 Te at 2.08 Å
N ×1; neighbours 1 S at 1.51 Å, 1 Te at 2.03 Å
N ×1; neighbours 1 S at 1.56 Å, 1 Te at 2.18 Å
N ×1; neighbours 2 S at 1.59–1.64 Å
N ×1; neighbours 1 S at 1.51 Å, 1 Te at 2.23 Å
N ×1; neighbours 1 S at 1.58 Å, 1 Te at 2.07 Å
Volume 130.3 Å³ per formula unit, formation energy 393 kJ/mol